# G3Al in Pm-3m (No. 221): G = Nd, Pm, Sm and Gd (computed, ±0.05 eV/atom)

| compound | a (Å) | volume per formula unit (Å³) | formation energy (eV/atom) |
| --- | --- | --- | --- |
| Nd3Al | 4.814 | 111.6 | -0.225 |
| Pm3Al | 4.786 | 109.6 | -0.231 |
| Sm3Al | 4.771 | 108.6 | -0.233 |
| Gd3Al | 4.772 | 108.7 | -0.220 |